## Relaxed crystal structures (calculated, ±0.05 eV per atom)

### AuH6N2Br
Space group Pnma (No. 62), 80 atoms in the conventional cell
Cell: a = 6.891 Å, b = 11.238 Å, c = 12.655 Å
H ×8 at 0.4884 0.9637 0.8867; neighbours 1 N at 1.02 Å
H ×8 at 0.7092 0.9624 0.9402; neighbours 1 N at 1.02 Å
H ×8 at 0.6795 0.9634 0.8099; neighbours 1 N at 1.02 Å
H ×8 at 0.1231 0.6768 0.3171; neighbours 1 N at 1.02 Å
H ×4 at 0.9806 0.7500 0.2348; neighbours 1 N at 1.02 Å
H ×4 at 0.6404 0.7500 0.6006; neighbours 1 N at 1.02 Å
H ×8 at 0.5158 0.8240 0.5108; neighbours 1 N at 1.02 Å
Au ×4 at 0.6228 0.7500 0.8802; neighbours 2 N at 2.03 Å
Au ×4 at 0.8235 0.7500 0.4201; neighbours 2 N at 2.03 Å
Br ×8 at 0.6485 0.0318 0.6268
N ×8 at 0.6262 0.9307 0.8795; neighbours 3 H at 1.02 Å, 1 Au at 2.03 Å
N ×4 at 0.0357 0.7500 0.3094; neighbours 3 H at 1.02 Å, 1 Au at 2.03 Å
N ×4 at 0.5983 0.7500 0.5237; neighbours 3 H at 1.02 Å, 1 Au at 2.03 Å
Volume 122.5 Å³ per formula unit, formation energy -3.38 eV per formula unit

### Al2O3
Space group P2/c (No. 13), 80 atoms in the conventional cell
Cell: a = 5.583 Å, b = 5.583 Å, c = 23.913 Å, β = 102.69 °
Al ×4 at 0.6921 0.2352 0.7087; neighbours 4 O at 1.74–1.83 Å
Al ×4 at 0.9629 0.2691 0.4587; neighbours 4 O at 1.74–1.83 Å
Al ×4 at 0.8212 0.2258 0.5790; neighbours 6 O at 1.81–2.01 Å
Al ×4 at 0.3296 0.2264 0.5799; neighbours 6 O at 1.82–1.96 Å
Al ×4 at 0.6240 0.2582 0.1250; neighbours 4 O at 1.74–1.81 Å
Al ×2 at 0.5000 0.2659 0.2500; neighbours 6 O at 1.88–1.92 Å
Al ×4 at 0.1514 0.0182 0.1710; neighbours 6 O at 1.81–2.01 Å
Al ×4 at 0.8489 0.4894 0.8299; neighbours 6 O at 1.83–1.96 Å
Al ×2 at 0.5000 0.5000 0.0000; neighbours 6 O at 1.88–1.92 Å
O ×4 at 0.7489 0.2696 0.5020; neighbours 3 Al at 1.75–1.89 Å
O ×4 at 0.2574 0.2688 0.5023; neighbours 3 Al at 1.74–1.88 Å
O ×4 at 0.9224 0.2364 0.6652; neighbours 4 Al at 1.82–2.01 Å
O ×4 at 0.3844 0.2366 0.6626; neighbours 4 Al at 1.83–1.97 Å
O ×4 at 0.3960 0.2643 0.1681; neighbours 4 Al at 1.81–1.95 Å
O ×4 at 0.9302 0.2640 0.1619; neighbours 3 Al at 1.74–1.83 Å
O ×4 at 0.5838 0.0131 0.5880; neighbours 3 Al at 1.74–1.83 Å
O ×4 at 0.9190 0.9978 0.4152; neighbours 4 Al at 1.82–2.01 Å
O ×4 at 0.2673 0.0191 0.2479; neighbours 3 Al at 1.74–1.89 Å
O ×4 at 0.2670 0.4892 0.7477; neighbours 3 Al at 1.75–1.88 Å
O ×4 at 0.5779 0.5269 0.0819; neighbours 4 Al at 1.81–1.95 Å
O ×4 at 0.0835 0.5334 0.0874; neighbours 4 Al at 1.83–1.97 Å
Volume 45.4 Å³ per formula unit, formation energy -17.22 eV per formula unit